Average Li voltages between lowest structures, 0 K (calculated, machine-learned potential, ±0.13 V)

| composition without Li | step | Li per unit of it | voltage against Li metal (V) |
| --- | --- | --- | --- |
| FePO4 | FePO4 to LiFePO4 | 0 to 1 | 3.38 |


Average Li voltages between lowest structures, 0 K (±0.14 V)

composition without Li,step,Li per unit of it,voltage against Li metal (V)
FeP2O7,LiFeP2O7 to Li2FeP2O7,1 to 2,3.09